# Relaxed crystal structures (computed, ±4 kJ/mol per atom)

MgZnO3
Space group Pm (No. 6), 5 atoms in the conventional cell
Cell: a = 3.854 Å, b = 3.284 Å, c = 4.314 Å, β = 98.87 °
Mg ×1 at 0.7851 0.5000 0.1108; neighbours 6 O at 2.06–2.21 Å
Zn ×1 at 0.4479 0.0000 0.5797; neighbours 5 O at 1.95–2.35 Å
O ×1 at 0.4324 0.0000 0.0337; neighbours 1 O at 1.47 Å, 2 Zn at 1.97–2.35 Å, 2 Mg at 2.12 Å
O ×1 at 0.1126 0.0000 0.1820; neighbours 1 O at 1.47 Å, 1 Zn at 1.98 Å, 2 Mg at 2.06 Å
O ×1 at 0.7220 0.5000 0.5937; neighbours 2 Zn at 1.95 Å, 2 Mg at 2.13–2.21 Å
Volume 53.9 Å³ per formula unit, formation energy -837 kJ/mol

UCl5
Space group P-1 (No. 2), 12 atoms in the conventional cell
Cell: a = 6.257 Å, b = 6.941 Å, c = 9.576 Å, α = 108.11 °, β = 90.72 °, γ = 116.06 °
U ×2 at 0.1099 0.2222 0.2209; neighbours 6 Cl at 2.45–2.70 Å
Cl ×2 at 0.4677 0.5955 0.3394; neighbours 1 U at 2.45 Å
Cl ×2 at 0.7445 0.8140 0.0464; neighbours 2 U at 2.70 Å
Cl ×2 at 0.6788 0.9890 0.7427; neighbours 1 U at 2.45 Å
Cl ×2 at 0.1179 0.5982 0.8468; neighbours 1 U at 2.46 Å
Cl ×2 at 0.0754 0.8056 0.5577; neighbours 1 U at 2.45 Å
Volume 174.8 Å³ per formula unit, formation energy -1063 kJ/mol

BaZnSbF7
Space group P2_1/c (No. 14), 40 atoms in the conventional cell
Cell: a = 5.753 Å, b = 10.800 Å, c = 9.737 Å, β = 94.75 °
Ba ×4 at 0.2402 0.3502 0.0418; neighbours 11 F at 2.59–3.51 Å
Zn ×4 at 0.7977 0.3549 0.7007; neighbours 6 F at 1.93–2.22 Å
Sb ×4 at 0.3036 0.5806 0.6467; neighbours 5 F at 2.02–2.25 Å
F ×4 at 0.3508 0.4760 0.3518; neighbours 1 Zn at 2.06 Å, 1 Sb at 2.08 Å, 1 Ba at 3.32 Å
F ×4 at 0.0651 0.1351 0.0914; neighbours 1 Zn at 1.94 Å, 1 Ba at 2.59 Å
F ×4 at 0.0442 0.6892 0.7370; neighbours 1 Zn at 2.08 Å, 1 Sb at 2.14 Å, 2 Ba at 2.84–3.51 Å
F ×4 at 0.6295 0.4784 0.1534; neighbours 1 Sb at 2.05 Å, 2 Ba at 2.78–2.80 Å
F ×4 at 0.3914 0.7987 0.9705; neighbours 1 Zn at 2.01 Å, 1 Sb at 2.25 Å, 1 Ba at 2.67 Å
F ×4 at 0.4738 0.7316 0.7242; neighbours 1 Sb at 2.02 Å, 1 Zn at 2.22 Å, 2 Ba at 2.84–3.43 Å
F ×4 at 0.1157 0.9251 0.6199; neighbours 1 Zn at 1.93 Å, 2 Ba at 2.61–2.66 Å
Volume 150.7 Å³ per formula unit, formation energy -2898 kJ/mol

* * *

# Relaxed crystal structures (±0.7 kcal/mol per atom)

LiCr2P3O12
Space group C2 (No. 5), 72 atoms in the conventional cell
Cell: a = 14.341 Å, b = 8.330 Å, c = 8.351 Å, β = 124.75 °
Li ×4 at 0.2447 0.7594 0.7389; neighbours 6 O at 2.09–2.29 Å
Cr ×4 at 0.1110 0.2490 0.3908; neighbours 6 O at 1.83–1.94 Å
Cr ×4 at 0.6101 0.2465 0.8890; neighbours 6 O at 1.83–1.94 Å
P ×4 at 0.1453 0.1045 0.7884; neighbours 4 O at 1.51–1.54 Å
P ×2 at 0.0000 0.4574 0.0000; neighbours 4 O at 1.52 Å
P ×2 at 0.5000 0.0386 0.5000; neighbours 4 O at 1.52 Å
P ×4 at 0.1422 0.8935 0.2893; neighbours 4 O at 1.51–1.54 Å
O ×4 at 0.4079 0.1416 0.3337; neighbours 1 P at 1.52 Å, 1 Cr at 1.93 Å, 1 Li at 2.15 Å
O ×4 at 0.9640 0.1610 0.2431; neighbours 1 P at 1.51 Å, 1 Cr at 1.88 Å
O ×4 at 0.2403 0.1793 0.9845; neighbours 1 P at 1.54 Å, 1 Cr at 1.86 Å, 1 Li at 2.29 Å
O ×4 at 0.9076 0.3552 0.8329; neighbours 1 P at 1.52 Å, 1 Cr at 1.94 Å, 1 Li at 2.15 Å
O ×4 at 0.6486 0.3484 0.1212; neighbours 1 P at 1.51 Å, 1 Cr at 1.89 Å
O ×4 at 0.3388 0.4227 0.1940; neighbours 1 P at 1.53 Å, 1 Cr at 1.94 Å, 1 Li at 2.09 Å
O ×4 at 0.4691 0.3411 0.7404; neighbours 1 P at 1.53 Å, 1 Cr at 1.84 Å
O ×4 at 0.0633 0.4359 0.4384; neighbours 1 P at 1.53 Å, 1 Cr at 1.83 Å
O ×4 at 0.4399 0.0613 0.0660; neighbours 1 P at 1.53 Å, 1 Cr at 1.83 Å
O ×4 at 0.1572 0.0776 0.3089; neighbours 1 P at 1.54 Å, 1 Cr at 1.86 Å, 1 Li at 2.25 Å
O ×4 at 0.3444 0.6547 0.3762; neighbours 1 P at 1.52 Å, 1 Cr at 1.84 Å
O ×4 at 0.2655 0.3202 0.5151; neighbours 1 P at 1.53 Å, 1 Cr at 1.93 Å, 1 Li at 2.10 Å
Volume 204.9 Å³ per formula unit, formation energy -960 kcal/mol

MnRe2O10
Space group C2/m (No. 12), 26 atoms in the conventional cell
Cell: a = 14.652 Å, b = 5.590 Å, c = 4.745 Å, β = 92.10 °
Mn ×2 at 0.0000 0.0000 0.0000; neighbours 6 O at 1.66–1.94 Å
Re ×4 at 0.8612 0.5000 0.0252; neighbours 4 O at 1.70–1.77 Å
O ×8 at 0.9207 0.7567 0.1495; neighbours 1 Re at 1.77 Å, 1 Mn at 1.94 Å
O ×4 at 0.7513 0.5000 0.1305; neighbours 1 Re at 1.70 Å
O ×4 at 0.5603 0.5000 0.3025; neighbours 1 Mn at 1.66 Å
O ×4 at 0.8612 0.5000 0.6680; neighbours 1 Re at 1.70 Å
Volume 194.2 Å³ per formula unit, formation energy -371 kcal/mol

CsMgAlMo2O8
Space group P1 (No. 1), 13 atoms in the conventional cell
Cell: a = 5.174 Å, b = 5.609 Å, c = 8.113 Å, α = 71.71 °, β = 73.51 °, γ = 62.71 °
Cs ×1 at 0.9824 0.3779 0.0700; neighbours 12 O at 2.92–3.90 Å
Mg ×1 at 0.2638 0.8605 0.8446; neighbours 4 O at 1.92–2.04 Å
Al ×1 at 0.4881 0.9919 0.4815; neighbours 6 O at 1.83–2.04 Å
Mo ×1 at 0.7138 0.2784 0.6388; neighbours 5 O at 1.78–2.31 Å
Mo ×1 at 0.2655 0.6749 0.3247; neighbours 4 O at 1.78–1.85 Å
O ×1 at 0.8548 0.1394 0.8472; neighbours 1 Mo at 1.83 Å, 1 Mg at 1.97 Å, 2 Cs at 2.92–3.90 Å
O ×1 at 0.2807 0.7012 0.0902; neighbours 1 Mo at 1.84 Å, 1 Mg at 1.92 Å, 3 Cs at 2.93–3.35 Å
O ×1 at 0.0699 0.2179 0.5076; neighbours 1 Mo at 1.78 Å, 1 Al at 1.93 Å, 1 Cs at 3.49 Å
O ×1 at 0.4356 0.6516 0.6458; neighbours 1 Mo at 1.93 Å, 1 Al at 2.04 Å, 1 Mg at 2.04 Å, 1 Cs at 3.89 Å
O ×1 at 0.5066 0.0516 0.6956; neighbours 1 Mo at 1.89 Å, 1 Al at 1.90 Å, 1 Mg at 1.94 Å, 1 Cs at 3.77 Å
O ×1 at 0.8931 0.8140 0.4301; neighbours 1 Mo at 1.78 Å, 1 Al at 1.85 Å, 1 Cs at 3.68 Å
O ×1 at 0.4373 0.9140 0.2930; neighbours 1 Al at 1.83 Å, 1 Mo at 1.84 Å, 2 Cs at 3.07–3.61 Å
O ×1 at 0.5507 0.3266 0.3887; neighbours 2 Mo at 1.85–2.31 Å, 1 Al at 1.93 Å, 1 Cs at 2.93 Å
Volume 195.9 Å³ per formula unit, formation energy -680 kcal/mol